# Crystal structures (computed, ±1.2 kcal/mol per atom)

ZnS
Space group P6_3mc (No. 186), 4 atoms in the conventional cell
Cell: a = 3.813 Å, c = 6.249 Å
Zn ×2 at 0.3333 0.6667 0.0002; neighbours 4 S at 2.34 Å
S ×2 at 0.3333 0.6667 0.3748; neighbours 4 Zn at 2.34 Å
Volume 39.4 Å³ per formula unit, formation energy -48 kcal/mol
Same arrangement of atoms: CdO, MgSe, InAs, CoO

Al7C3N3
Space group P6_3mc (No. 186), 26 atoms in the conventional cell
Cell: a = 3.226 Å, c = 31.843 Å
Al ×2 at 0.0000 0.0000 0.6115; neighbours 1 C at 1.90 Å, 3 N at 2.00 Å, 3 Al at 2.96 Å
Al ×2 at 0.0000 0.0000 0.3915; neighbours 4 N at 1.83–1.98 Å
Al ×2 at 0.3333 0.6667 0.6838; neighbours 4 C at 1.90–2.17 Å, 6 Al at 2.61–2.96 Å
Al ×2 at 0.3333 0.6667 0.9697; neighbours 1 N at 1.83 Å, 3 C at 2.09 Å
Al ×2 at 0.0000 0.0000 0.2412; neighbours 4 C at 1.89–2.23 Å, 6 Al at 2.61–2.94 Å
Al ×2 at 0.3333 0.6667 0.5319; neighbours 1 N at 1.80 Å, 3 C at 2.12 Å
Al ×2 at 0.3333 0.6667 0.8126; neighbours 1 C at 1.93 Å, 3 N at 1.98 Å, 3 Al at 2.94 Å
C ×2 at 0.6667 0.3333 0.2519; neighbours 5 Al at 1.89–2.17 Å
C ×2 at 0.0000 0.0000 0.4998; neighbours 6 Al at 2.09–2.12 Å
C ×2 at 0.0000 0.0000 0.6712; neighbours 5 Al at 1.90–2.23 Å
N ×2 at 0.3333 0.6667 0.9123; neighbours 4 Al at 1.83–1.98 Å
N ×2 at 0.0000 0.0000 0.3341; neighbours 4 Al at 1.83–1.98 Å
N ×2 at 0.6667 0.3333 0.0884; neighbours 4 Al at 1.80–2.00 Å
Volume 143.5 Å³ per formula unit, formation energy -236 kcal/mol

KLiMoO4
Space group P1 (No. 1), 14 atoms in the conventional cell
Cell: a = 5.327 Å, b = 5.408 Å, c = 9.031 Å, α = 87.85 °, β = 88.15 °, γ = 61.37 °
K ×1 at 0.0050 0.0315 0.0342; neighbours 8 O at 2.66–3.43 Å
K ×1 at 0.0037 0.0359 0.5326; neighbours 8 O at 2.67–3.30 Å
Li ×1 at 0.3498 0.2970 0.1907; neighbours 4 O at 1.89–1.96 Å
Li ×1 at 0.6456 0.7017 0.6929; neighbours 4 O at 1.93–1.96 Å
Mo ×1 at 0.3089 0.3566 0.8033; neighbours 4 O at 1.76 Å
Mo ×1 at 0.6887 0.6382 0.3044; neighbours 4 O at 1.76 Å
O ×1 at 0.4375 0.2315 0.9830; neighbours 1 Mo at 1.76 Å, 1 Li at 1.92 Å, 2 K at 2.73–3.00 Å
O ×1 at 0.7895 0.6165 0.4905; neighbours 1 Mo at 1.76 Å, 1 Li at 1.94 Å, 2 K at 2.79–3.03 Å
O ×1 at 0.9598 0.3985 0.7965; neighbours 1 Mo at 1.77 Å, 1 Li at 1.93 Å, 2 K at 2.80–3.07 Å
O ×1 at 0.3020 0.6830 0.7618; neighbours 1 Mo at 1.77 Å, 1 Li at 1.96 Å, 2 K at 2.73–3.06 Å
O ×1 at 0.9682 0.6195 0.1875; neighbours 1 Mo at 1.76 Å, 1 Li at 1.94 Å, 2 K at 2.66–3.43 Å
O ×1 at 0.5300 0.1006 0.6759; neighbours 1 Mo at 1.76 Å, 1 Li at 1.94 Å, 2 K at 2.67–3.30 Å
O ×1 at 0.6482 0.3387 0.2745; neighbours 1 Mo at 1.76 Å, 1 Li at 1.89 Å, 2 K at 2.84–2.95 Å
O ×1 at 0.3632 0.9508 0.2722; neighbours 1 Mo at 1.77 Å, 1 Li at 1.96 Å, 2 K at 2.80–2.89 Å
Volume 114.1 Å³ per formula unit, formation energy -363 kcal/mol

Li2FeF4
Space group Cmmm (No. 65), 14 atoms in the conventional cell
Cell: a = 5.673 Å, b = 8.470 Å, c = 3.109 Å
Li ×4 at 0.0000 0.3454 0.5000; neighbours 4 F at 1.83–1.90 Å
Fe ×2 at 0.0000 0.0000 0.0000; neighbours 6 F at 1.96–2.13 Å
F ×4 at 0.0000 0.2319 0.0000; neighbours 2 Li at 1.83 Å, 1 Fe at 1.96 Å
F ×4 at 0.2569 0.0000 0.5000; neighbours 2 Li at 1.90 Å, 2 Fe at 2.13 Å
Volume 74.7 Å³ per formula unit, formation energy -462 kcal/mol